Crystal structures (computed, machine-learned potential, ±0.05 eV per atom)

TmZn12
Space group I4/mmm (No. 139), 26 atoms in the conventional cell
Cell: a = 8.802 Å, c = 5.166 Å
Tm ×2 at 0.0000 0.0000 0.0000
Zn ×8 at 0.2500 0.2500 0.7500
Zn ×8 at 0.8532 0.5000 0.5000
Zn ×8 at 0.2845 0.5000 0.0000
Volume 200.1 Å³ per formula unit, formation energy -2.25 eV per formula unit
Same arrangement of atoms: Mg12Nd, Be12V, Mg12Ce, Be12Fe

Tm6Zn23
Space group Fm-3m (No. 225), 116 atoms in the conventional cell
Cell: a = 12.528 Å
Tm ×24 at 0.0000 0.0000 0.2033
Zn ×4 at 0.0000 0.0000 0.5000
Zn ×24 at 0.7500 0.7500 0.5000
Zn ×32 at 0.6219 0.6219 0.3781
Zn ×32 at 0.8293 0.8293 0.1707
Volume 491.6 Å³ per formula unit, formation energy -8.96 eV per formula unit
Same arrangement of atoms: Er6Zn23, Y6Zn23, Gd6Zn23, Ho6Zn23

TmZn3
Space group Pnma (No. 62), 16 atoms in the conventional cell
Cell: a = 6.633 Å, b = 4.314 Å, c = 9.958 Å
Tm ×4 at 0.7788 0.2500 0.6637
Zn ×4 at 0.0379 0.2500 0.1029
Zn ×4 at 0.4197 0.2500 0.1482
Zn ×4 at 0.7163 0.2500 0.9573
Volume 71.2 Å³ per formula unit, formation energy -1.41 eV per formula unit

TmZn
Space group Pm-3m (No. 221), 2 atoms in the conventional cell
Cell: a = 3.494 Å
Tm ×1 at 0.0000 0.0000 0.0000
Zn ×1 at 0.5000 0.5000 0.5000
Volume 42.6 Å³ per formula unit, formation energy -0.74 eV per formula unit
Same arrangement of atoms: LiHg, SmIn, EuCd, PrAu

TmZr
Space group P-6m2 (No. 187), 2 atoms in the conventional cell
Cell: a = 3.347 Å, c = 5.316 Å
Tm ×1 at 0.0000 0.0000 0.5000
Zr ×1 at 0.6667 0.3333 0.0000
Volume 51.6 Å³ per formula unit, formation energy 0.13 eV per formula unit
Same arrangement of atoms: RuCo, AcTh, NiCu, HfTi

U
Space group Im-3m (No. 229), 2 atoms in the conventional cell
Cell: a = 3.460 Å
U ×2 at 0.0000 0.0000 0.0000
Volume 20.7 Å³ per formula unit, formation energy 0.17 eV per formula unit